# Relaxed crystal structures (calculated, from a machine-learned potential, ±0.05 eV/atom)

Cu3PbInSe4
Space group P-43m (No. 215), 9 atoms in the conventional cell
Cell: a = 6.111 Å
In ×1 at 0.5000 0.5000 0.5000; neighbours 4 Se at 2.52 Å
Cu ×3 at 0.5000 0.0000 0.5000; neighbours 4 Se at 2.61 Å
Pb ×1 at 0.0000 0.0000 0.0000; neighbours 4 Se at 2.77 Å
Se ×4 at 0.7380 0.7380 0.7380; neighbours 1 In at 2.52 Å, 3 Cu at 2.61 Å, 1 Pb at 2.77 Å
Volume 228.2 Å³ per formula unit, formation energy -0.200 eV/atom

BaCaZrWO6
Space group F-43m (No. 216), 40 atoms in the conventional cell
Cell: a = 8.126 Å
Ba ×4 at 0.0000 0.0000 0.5000; neighbours 12 O at 2.87 Å
Ca ×4 at 0.5000 0.0000 0.5000; neighbours 12 O at 2.87 Å
Zr ×4 at 0.7500 0.7500 0.7500; neighbours 6 O at 2.08 Å
W ×4 at 0.2500 0.7500 0.7500; neighbours 6 O at 1.99 Å
O ×24 at 0.4944 0.2500 0.2500; neighbours 1 W at 1.99 Å, 1 Zr at 2.08 Å, 2 Ba at 2.87 Å, 2 Ca at 2.87 Å
Volume 134.1 Å³ per formula unit, formation energy -3.016 eV/atom

CsFeBr3
Space group P6_3/mmc (No. 194), 10 atoms in the conventional cell
Cell: a = 7.501 Å, c = 6.273 Å
Cs ×2 at 0.6667 0.3333 0.2500; neighbours 12 Br at 3.75–3.85 Å
Fe ×2 at 0.0000 0.0000 0.0000; neighbours 6 Br at 2.62 Å
Br ×6 at 0.8383 0.6766 0.7500; neighbours 2 Fe at 2.62 Å, 4 Cs at 3.75–3.85 Å
Volume 152.8 Å³ per formula unit, formation energy -1.382 eV/atom

TmFeB4
Space group Pbam (No. 55), 24 atoms in the conventional cell
Cell: a = 5.840 Å, b = 11.291 Å, c = 3.334 Å
Tm ×4 at 0.3729 0.6502 0.5000; neighbours 14 B at 2.54–2.67 Å, 4 Fe at 2.95–3.04 Å, 5 Tm at 3.33–3.70 Å
Fe ×4 at 0.3666 0.9116 0.5000; neighbours 10 B at 2.17–2.26 Å, 3 Fe at 2.53–3.33 Å, 4 Tm at 2.95–3.04 Å
B ×4 at 0.1120 0.5465 0.0000; neighbours 3 B at 1.68–1.71 Å, 4 Fe at 2.25 Å, 2 Tm at 2.54 Å
B ×4 at 0.1377 0.9685 0.0000; neighbours 3 B at 1.71–1.78 Å, 2 Fe at 2.23 Å, 4 Tm at 2.64 Å
B ×4 at 0.0242 0.6914 0.0000; neighbours 3 B at 1.71–1.80 Å, 2 Fe at 2.23 Å, 4 Tm at 2.60–2.67 Å
B ×4 at 0.2158 0.8157 0.0000; neighbours 3 B at 1.78–1.80 Å, 2 Fe at 2.17 Å, 4 Tm at 2.63–2.67 Å
Volume 55.0 Å³ per formula unit, formation energy -0.656 eV/atom

SrCaNi8Sn4
Space group I422 (No. 97), 28 atoms in the conventional cell
Cell: a = 7.743 Å, c = 7.758 Å
Sr ×2 at 0.5000 0.5000 0.5000; neighbours 8 Ni at 3.09 Å, 8 Sn at 3.50 Å, 2 Ca at 3.88 Å
Ca ×2 at 0.5000 0.5000 0.0000; neighbours 8 Ni at 3.05 Å, 8 Sn at 3.50 Å, 2 Sr at 3.88 Å
Ni ×16 at 0.6372 0.8584 0.0860; neighbours 5 Ni at 2.51–3.05 Å, 4 Sn at 2.56–2.65 Å, 1 Ca at 3.05 Å, 1 Sr at 3.09 Å
Sn ×8 at 0.1580 0.3420 0.2500; neighbours 8 Ni at 2.56–2.65 Å, 1 Sn at 3.46 Å, 2 Ca at 3.50 Å, 2 Sr at 3.50 Å
Volume 232.6 Å³ per formula unit, formation energy -0.381 eV/atom

Cs3BSe3O12
Space group P2_1/c (No. 14), 76 atoms in the conventional cell
Cell: a = 11.345 Å, b = 7.929 Å, c = 15.655 Å, β = 101.00 °
Cs ×4 at 0.1245 0.7065 0.5586; neighbours 11 O at 3.04–3.92 Å
Cs ×4 at 0.1360 0.4294 0.8022; neighbours 11 O at 3.02–3.77 Å
Cs ×4 at 0.4660 0.2752 0.5480; neighbours 10 O at 2.99–3.86 Å
B ×4 at 0.6599 0.5467 0.7698; neighbours 4 O at 1.44–1.49 Å
Se ×4 at 0.4908 0.7899 0.6878; neighbours 4 O at 1.60–1.69 Å
Se ×4 at 0.1822 0.5744 0.3322; neighbours 4 O at 1.61–1.75 Å
Se ×4 at 0.1643 0.1738 0.5940; neighbours 4 O at 1.61–1.75 Å
O ×4 at 0.4347 0.4228 0.8583; neighbours 1 Se at 1.61 Å, 3 Cs at 3.26–3.33 Å
O ×4 at 0.4135 0.6564 0.6234; neighbours 1 Se at 1.60 Å, 3 Cs at 3.27–3.34 Å
O ×4 at 0.9204 0.5376 0.6364; neighbours 1 Se at 1.61 Å, 4 Cs at 3.12–3.57 Å
O ×4 at 0.1353 0.8063 0.7492; neighbours 1 Se at 1.61 Å, 3 Cs at 3.07–3.18 Å
O ×4 at 0.2687 0.6710 0.4114; neighbours 1 Se at 1.62 Å, 3 Cs at 2.99–3.77 Å
O ×4 at 0.2261 0.3582 0.6080; neighbours 1 Se at 1.62 Å, 3 Cs at 3.04–3.43 Å
O ×4 at 0.0511 0.1538 0.6416; neighbours 1 Se at 1.61 Å, 4 Cs at 3.03–3.92 Å
O ×4 at 0.1406 0.1078 0.4947; neighbours 1 Se at 1.61 Å, 4 Cs at 3.02–3.86 Å
O ×4 at 0.5913 0.3876 0.7474; neighbours 1 B at 1.49 Å, 1 Se at 1.69 Å, 1 Cs at 3.30 Å
O ×4 at 0.2737 0.0294 0.6419; neighbours 1 B at 1.45 Å, 1 Se at 1.75 Å, 2 Cs at 3.21–3.46 Å
O ×4 at 0.4224 0.1922 0.7276; neighbours 1 B at 1.49 Å, 1 Se at 1.68 Å, 1 Cs at 3.02 Å
O ×4 at 0.2739 0.0794 0.7984; neighbours 1 B at 1.44 Å, 1 Se at 1.75 Å, 1 Cs at 3.19 Å
Volume 345.6 Å³ per formula unit, formation energy -1.516 eV/atom

LiMg14Fe
Space group Amm2 (No. 38), 32 atoms in the conventional cell
Cell: a = 10.019 Å, b = 6.340 Å, c = 10.805 Å
Li ×2 at 0.0000 0.0000 0.8345; neighbours 10 Mg at 2.98–3.18 Å, 2 Fe at 3.17 Å
Mg ×2 at 0.5000 0.5000 0.8346; neighbours 12 Mg at 3.12–3.19 Å
Mg ×2 at 0.5000 0.0000 0.8353; neighbours 12 Mg at 3.10–3.22 Å
Mg ×4 at 0.0000 0.2483 0.5888; neighbours 8 Mg at 3.02–3.19 Å, 2 Li at 3.09–3.18 Å, 2 Fe at 3.10–3.17 Å
Mg ×4 at 0.5000 0.2518 0.5826; neighbours 12 Mg at 3.10–3.23 Å
Mg ×8 at 0.2350 0.2453 0.4120; neighbours 1 Fe at 2.94 Å, 1 Li at 2.98 Å, 10 Mg at 3.03–3.23 Å
Mg ×4 at 0.2412 0.5000 0.6692; neighbours 1 Fe at 3.00 Å, 11 Mg at 3.02–3.22 Å
Mg ×4 at 0.2506 0.0000 0.6660; neighbours 11 Mg at 3.08–3.17 Å, 1 Li at 3.10 Å
Fe ×2 at 0.0000 0.5000 0.8343; neighbours 10 Mg at 2.94–3.17 Å, 2 Li at 3.17 Å
Volume 343.2 Å³ per formula unit, formation energy 0.068 eV/atom

Ca8Si4O15F3
Space group Pc (No. 7), 60 atoms in the conventional cell
Cell: a = 7.562 Å, b = 10.405 Å, c = 10.905 Å, β = 109.61 °
Ca ×2 at 0.0306 0.3415 0.8077; neighbours 7 O at 2.30–2.61 Å
Ca ×2 at 0.9698 0.8482 0.6961; neighbours 1 F at 2.29 Å, 6 O at 2.36–2.60 Å
Ca ×2 at 0.5302 0.3351 0.8187; neighbours 5 O at 2.28–2.39 Å, 1 F at 2.35 Å
Ca ×2 at 0.4682 0.8331 0.6818; neighbours 5 O at 2.30–2.43 Å, 1 F at 2.32 Å
Ca ×2 at 0.8279 0.6193 0.9169; neighbours 6 O at 2.32–2.66 Å, 2 F at 2.35–2.39 Å
Ca ×2 at 0.1749 0.1166 0.5740; neighbours 2 F at 2.30–2.33 Å, 6 O at 2.32–2.88 Å
Ca ×2 at 0.3356 0.6171 0.9144; neighbours 4 O at 2.27–2.82 Å, 3 F at 2.31–2.38 Å
Ca ×2 at 0.6576 0.1208 0.5862; neighbours 5 O at 2.26–2.84 Å, 2 F at 2.29–2.40 Å
Si ×2 at 0.1495 0.5552 0.6217; neighbours 4 O at 1.61–1.67 Å
Si ×2 at 0.8486 0.0533 0.8787; neighbours 4 O at 1.61–1.66 Å
Si ×2 at 0.7295 0.5513 0.6325; neighbours 4 O at 1.60–1.66 Å
Si ×2 at 0.2732 0.0561 0.8680; neighbours 4 O at 1.60–1.66 Å
O ×2 at 0.9367 0.5121 0.6213; neighbours 2 Si at 1.66 Å, 2 Ca at 2.51–2.61 Å
O ×2 at 0.0632 0.0225 0.8768; neighbours 2 Si at 1.66 Å, 2 Ca at 2.49–2.60 Å
O ×2 at 0.1359 0.5136 0.4761; neighbours 1 Si at 1.62 Å, 3 Ca at 2.30–2.60 Å
O ×2 at 0.8663 0.0031 0.0236; neighbours 1 Si at 1.63 Å, 3 Ca at 2.31–2.54 Å
O ×2 at 0.1895 0.7055 0.6556; neighbours 1 Si at 1.61 Å, 3 Ca at 2.38–2.82 Å
O ×2 at 0.8012 0.2032 0.8499; neighbours 1 Si at 1.61 Å, 3 Ca at 2.39–2.84 Å
O ×2 at 0.5906 0.5127 0.4904; neighbours 1 Si at 1.60 Å, 3 Ca at 2.27–2.59 Å
O ×2 at 0.4075 0.0109 0.0099; neighbours 1 Si at 1.61 Å, 3 Ca at 2.26–2.48 Å
O ×2 at 0.7233 0.7002 0.6719; neighbours 1 Si at 1.61 Å, 3 Ca at 2.36–2.66 Å
O ×2 at 0.2888 0.2058 0.8388; neighbours 1 Si at 1.60 Å, 3 Ca at 2.34–2.88 Å
O ×2 at 0.7304 0.4643 0.7554; neighbours 1 Si at 1.62 Å, 3 Ca at 2.30–2.50 Å
O ×2 at 0.2720 0.9706 0.7440; neighbours 1 Si at 1.62 Å, 3 Ca at 2.32–2.51 Å
O ×2 at 0.2797 0.4707 0.7415; neighbours 1 Si at 1.61 Å, 3 Ca at 2.28–2.61 Å
O ×2 at 0.7224 0.9684 0.7574; neighbours 1 Si at 1.61 Å, 3 Ca at 2.30–2.52 Å
O ×2 at 0.9272 0.2436 0.5995; neighbours 4 Ca at 2.36–2.38 Å
F ×2 at 0.4259 0.2535 0.6051; neighbours 4 Ca at 2.29–2.38 Å
F ×2 at 0.5666 0.7515 0.8922; neighbours 4 Ca at 2.31–2.40 Å
F ×2 at 0.0774 0.7477 0.8940; neighbours 4 Ca at 2.29–2.39 Å
Volume 404.2 Å³ per formula unit, formation energy -3.473 eV/atom

---

# Relaxed crystal structures (±0.05 eV per atom)

Rb2NaNiF6
Space group I4/mmm (No. 139), 20 atoms in the conventional cell
Cell: a = 5.791 Å, c = 8.476 Å
Rb ×4 at 0.5000 0.0000 0.2500
Na ×2 at 0.5000 0.5000 0.0000
Ni ×2 at 0.0000 0.0000 0.0000
F ×8 at 0.7785 0.2215 0.0000
F ×4 at 0.0000 0.0000 0.2358
Volume 142.1 Å³ per formula unit, formation energy −26.41 eV per formula unit

NdThUS5
Space group P2_12_12_1 (No. 19), 32 atoms in the conventional cell
Cell: a = 7.427 Å, b = 8.065 Å, c = 11.908 Å
Nd ×4 at 0.9807 0.7502 0.9307
Th ×4 at 0.0229 0.7500 0.5740
U ×4 at 0.4270 0.4983 0.7561
S ×4 at 0.6635 0.2894 0.6497
S ×4 at 0.3351 0.2072 0.8527
S ×4 at 0.3000 0.5054 0.5331
S ×4 at 0.6743 0.4922 0.9358
S ×4 at 0.0388 0.4986 0.7504
Volume 178.3 Å³ per formula unit, formation energy −17.55 eV per formula unit

C13Cl12
Space group P-1 (No. 2), 50 atoms in the conventional cell
Cell: a = 8.300 Å, b = 8.534 Å, c = 14.998 Å, α = 89.97 °, β = 83.06 °, γ = 61.20 °
C ×2 at 0.0219 0.1273 0.8419
C ×2 at 0.1523 0.8153 0.1170
C ×2 at 0.5392 0.5976 0.6794
C ×2 at 0.1361 0.9416 0.8031
C ×2 at 0.3730 0.5764 0.3602
C ×2 at 0.2560 0.8915 0.7255
C ×2 at 0.0869 0.8136 0.8481
C ×2 at 0.2326 0.9389 0.1010
C ×2 at 0.4762 0.6377 0.4017
C ×2 at 0.3493 0.7099 0.6794
C ×2 at 0.2494 0.6502 0.6342
C ×2 at 0.9133 0.8672 0.8887
C ×2 at 0.3354 0.4764 0.5940
Cl ×2 at 0.6622 0.6738 0.7323
Cl ×2 at 0.2522 0.5926 0.8491
Cl ×2 at 0.1413 0.7139 0.3583
Cl ×2 at 0.7014 0.4048 0.9165
Cl ×2 at 0.3704 0.8519 0.4491
Cl ×2 at 0.2112 0.4036 0.5398
Cl ×2 at 0.3977 0.8979 0.1780
Cl ×2 at 0.3536 0.8914 0.9890
Cl ×2 at 0.0182 0.7913 0.6295
Cl ×2 at 0.1085 0.2735 0.8363
Cl ×2 at 0.8464 0.7172 0.9283
Cl ×2 at 0.6970 0.9630 0.3377
Volume 461.1 Å³ per formula unit, formation energy −0.93 eV per formula unit

LiY2Hg
Space group Cm (No. 8), 8 atoms in the conventional cell
Cell: a = 11.799 Å, b = 3.625 Å, c = 5.065 Å, β = 113.76 °
Li ×2 at 0.7895 0.0000 0.2809
Y ×2 at 0.0061 0.0000 0.0125
Y ×2 at 0.7284 0.5000 0.7211
Hg ×2 at 0.9761 0.5000 0.4856
Volume 99.1 Å³ per formula unit, formation energy −0.91 eV per formula unit

LiV2H2P4O16
Space group P1 (No. 1), 50 atoms in the conventional cell
Cell: a = 7.423 Å, b = 9.275 Å, c = 10.387 Å, α = 115.38 °, β = 103.89 °, γ = 93.56 °
Li ×1 at 0.4053 0.2697 0.0143
Li ×1 at 0.4353 0.0352 0.6955
V ×1 at 0.7915 0.4621 0.2616
V ×1 at 0.8281 0.4138 0.9084
V ×1 at 0.5210 0.4299 0.5096
V ×1 at 0.1795 0.5057 0.7452
P ×1 at 0.7113 0.0692 0.0406
P ×1 at 0.0894 0.1274 0.5003
P ×1 at 0.5150 0.4281 0.8175
P ×1 at 0.2473 0.4129 0.2854
P ×1 at 0.4173 0.6501 0.2062
P ×1 at 0.8306 0.5468 0.6632
P ×1 at 0.2590 0.8974 0.9338
P ×1 at 0.8796 0.8517 0.4939
H ×1 at 0.0450 0.2212 0.3405
H ×1 at 0.9606 0.9954 0.7420
H ×1 at 0.5957 0.0343 0.5246
H ×1 at 0.0422 0.1765 0.9782
O ×1 at 0.2431 0.2897 0.1314
O ×1 at 0.0510 0.4034 0.3116
O ×1 at 0.3635 0.0065 0.8639
O ×1 at 0.9166 0.6985 0.3866
O ×1 at 0.9010 0.8040 0.1153
O ×1 at 0.6566 0.8246 0.4755
O ×1 at 0.6617 0.2442 0.0991
O ×1 at 0.2534 0.0682 0.5581
O ×1 at 0.0859 0.1267 0.3494
O ×1 at 0.5632 0.9821 0.8669
O ×1 at 0.5637 0.5454 0.1788
O ×1 at 0.9397 0.1377 0.8835
O ×1 at 0.5416 0.0849 0.3947
O ×1 at 0.5841 0.2620 0.7873
O ×1 at 0.4135 0.4370 0.6669
O ×1 at 0.8794 0.4857 0.0896
O ×1 at 0.9290 0.5311 0.8092
O ×1 at 0.6843 0.4485 0.3786
O ×1 at 0.2829 0.5921 0.2780
O ×1 at 0.0679 0.8038 0.1374
O ×1 at 0.6304 0.9766 0.5867
O ×1 at 0.3428 0.4353 0.8793
O ×1 at 0.4046 0.9919 0.1031
O ×1 at 0.9893 0.9045 0.6553
O ×1 at 0.9037 0.9919 0.4513
O ×1 at 0.3135 0.7289 0.8635
O ×1 at 0.5046 0.2260 0.4324
O ×1 at 0.9823 0.2635 0.8400
O ×1 at 0.0431 0.2857 0.5986
O ×1 at 0.6058 0.9756 0.1128
O ×1 at 0.0026 0.5810 0.6191
O ×1 at 0.6786 0.6513 0.6721
Volume 308.0 Å³ per formula unit, formation energy −39.49 eV per formula unit

NbCl5
Space group P2_1/c (No. 14), 24 atoms in the conventional cell
Cell: a = 7.726 Å, b = 10.036 Å, c = 11.020 Å, β = 134.09 °
Nb ×4 at 0.7217 0.1414 0.1669
Cl ×4 at 0.0762 0.3767 0.9374
Cl ×4 at 0.3191 0.1126 0.8594
Cl ×4 at 0.4954 0.3760 0.7306
Cl ×4 at 0.1083 0.6177 0.4390
Cl ×4 at 0.3208 0.6361 0.8677
Volume 153.4 Å³ per formula unit, formation energy −8.39 eV per formula unit

Mg2Dy
Space group Fd-3m (No. 227), 24 atoms in the conventional cell, origin choice 2
Cell: a = 8.491 Å
Dy ×8 at 0.1250 0.6250 0.6250
Mg ×16 at 0.7500 0.5000 0.7500
Volume 76.5 Å³ per formula unit, formation energy −0.29 eV per formula unit

In4Br7
Space group R-3m (No. 166), 66 atoms in the conventional cell
Cell: a = 7.494 Å, c = 46.003 Å
In ×6 at 0.3333 0.6667 0.5194
In ×6 at 0.6667 0.3333 0.6237
In ×6 at 0.0000 0.0000 0.5838
In ×3 at 0.0000 0.0000 0.5000
In ×3 at 0.3333 0.6667 0.6667
Br ×18 at 0.8327 0.1673 0.5333
Br ×18 at 0.9740 0.4870 0.3948
Br ×6 at 0.0000 0.0000 0.3447
Volume 372.9 Å³ per formula unit, formation energy −9.52 eV per formula unit